## Lowest-energy products of mixtures of solids, 0 K (calculated)

PrI3 + NbI5: no products of lower energy found

ScI3 + Ag: no products of lower energy found

Tl2O3 + Tc2O7: no products of lower energy found
HoI3 + Zr: no products of lower energy found
NbBr5 + ZnBr2: no products of lower energy found
Tm2O3 + Ag: no products of lower energy found
2 CuTe + PdTe = Cu2Te + PdTe2   -6 ± 4 kcal/mol
USe3 + 2 Sm = 2 SmSe + USe   -160 ± 5 kcal/mol
MoTe2 + 2 Mg = Mo + 2 MgTe   -76 ± 4 kcal/mol
MnI2 + CdI2: no products of lower energy found

9 IrS2 + 6 U -> 5 Ir + 2 Ir2S3 + 6 US2   -578 ± 70 kcal/mol
HoN + PrN: no products of lower energy found

5 SiO2 + 10 Ca = 6 CaO + 2 CaSi2 + Ca2SiO4   -419 ± 11 kcal/mol
MnF2 + 2 Li = Mn + 2 LiF   -90 ± 2 kcal/mol
2 Ho2Se3 + 3 Zr = 4 HoSe + Zr2Se + ZrSe   -27 ± 11 kcal/mol
4 RhF3 + 3 Tc = 4 Rh + 3 TcF4   -98 ± 9 kcal/mol